# Crystal structures (calculated, machine-learned potential, ±5 kJ/mol per atom)

### SmErHg2
Space group Fm-3m (No. 225), 16 atoms in the conventional cell
Cell: a = 7.359 Å
Sm ×4 at 0.5000 0.0000 0.0000
Er ×4 at 0.0000 0.0000 0.0000
Hg ×8 at 0.2500 0.2500 0.7500
Volume 99.6 Å³ per formula unit, formation energy -249 kJ/mol

### TbErHg2
Space group Fm-3m (No. 225), 16 atoms in the conventional cell
Cell: a = 7.304 Å
Tb ×4 at 0.0000 0.5000 0.0000
Er ×4 at 0.0000 0.0000 0.0000
Hg ×8 at 0.7500 0.2500 0.2500
Volume 97.4 Å³ per formula unit, formation energy -249 kJ/mol

### Er2ZnHg
Space group Fm-3m (No. 225), 16 atoms in the conventional cell
Cell: a = 7.151 Å
Er ×8 at 0.7500 0.7500 0.7500
Zn ×4 at 0.0000 0.0000 0.5000
Hg ×4 at 0.0000 0.0000 0.0000
Volume 91.4 Å³ per formula unit, formation energy -192 kJ/mol

### Ho3Er
Space group Pm-3m (No. 221), 4 atoms in the conventional cell
Cell: a = 4.930 Å
Ho ×3 at 0.0000 0.0000 0.5000
Er ×1 at 0.5000 0.5000 0.5000
Volume 119.8 Å³ per formula unit, formation energy 11 kJ/mol

### Ho3Er
Space group P6_3/mmc (No. 194), 8 atoms in the conventional cell
Cell: a = 7.059 Å, c = 5.600 Å
Ho ×6 at 0.1667 0.3335 0.2500
Er ×2 at 0.3333 0.6667 0.7500
Volume 120.8 Å³ per formula unit, formation energy 0 kJ/mol

### HoErIn2
Space group Fm-3m (No. 225), 16 atoms in the conventional cell
Cell: a = 7.384 Å
Ho ×4 at 0.0000 0.0000 0.0000
Er ×4 at 0.0000 0.0000 0.5000
In ×8 at 0.7500 0.7500 0.2500
Volume 100.7 Å³ per formula unit, formation energy -225 kJ/mol

### HoErIr2
Space group Fm-3m (No. 225), 16 atoms in the conventional cell
Cell: a = 6.737 Å
Ho ×4 at 0.0000 0.0000 0.0000
Er ×4 at 0.5000 0.0000 0.0000
Ir ×8 at 0.2500 0.2500 0.7500
Volume 76.4 Å³ per formula unit, formation energy -326 kJ/mol

### Mg2HoEr
Space group Fm-3m (No. 225), 16 atoms in the conventional cell
Cell: a = 7.488 Å
Ho ×4 at 0.0000 0.5000 0.0000
Er ×4 at 0.0000 0.0000 0.0000
Mg ×8 at 0.7500 0.2500 0.2500
Volume 105.0 Å³ per formula unit, formation energy -39 kJ/mol

# Crystal structures (±0.05 eV/atom)

### HoErO3
Space group P6_3cm (No. 185), 30 atoms in the conventional cell
Cell: a = 6.342 Å, c = 12.540 Å
Ho ×4 at 0.6667 0.3333 0.7311
Ho ×2 at 0.0000 0.0000 0.7652
Er ×6 at 0.6669 0.6669 0.9963
O ×6 at 0.6957 0.6957 0.1704
O ×6 at 0.6345 0.6345 0.8237
O ×4 at 0.6667 0.3333 0.5261
O ×2 at 0.0000 0.0000 0.9604
Volume 72.8 Å³ per formula unit, formation energy -3.834 eV/atom

### HoErO3
Space group Imm2 (No. 44), 10 atoms in the conventional cell
Cell: a = 3.372 Å, b = 4.241 Å, c = 10.827 Å
Ho ×2 at 0.0000 0.0000 0.9500
Er ×2 at 0.5000 0.5000 0.1494
O ×2 at 0.0000 0.5000 0.0133
O ×2 at 0.5000 0.0000 0.0873
O ×2 at 0.0000 0.5000 0.2990
Volume 77.4 Å³ per formula unit, formation energy -3.818 eV/atom

### HoErRh2
Space group Fm-3m (No. 225), 16 atoms in the conventional cell
Cell: a = 6.729 Å
Ho ×4 at 0.5000 0.5000 0.5000
Er ×4 at 0.0000 0.0000 0.0000
Rh ×8 at 0.7500 0.7500 0.7500
Volume 76.2 Å³ per formula unit, formation energy -0.908 eV/atom